# Crystal structure (computed, machine-learned potential, ±0.7 kcal/mol per atom)

### Sr10Mg5Mo2W3O30
Space group I4/m (No. 87), 100 atoms in the conventional cell
Cell: a = 5.537 Å, c = 39.659 Å
Sr ×4 at 0.0000 0.5000 0.2500; neighbours 12 O at 2.61–2.99 Å
Sr ×8 at 0.5000 0.0000 0.1504; neighbours 12 O at 2.59–2.99 Å
Sr ×8 at 0.0000 0.5000 0.0501; neighbours 12 O at 2.60–3.00 Å
Mg ×4 at 0.0000 0.0000 0.2001; neighbours 6 O at 2.05 Å
Mg ×4 at 0.5000 0.5000 0.1001; neighbours 6 O at 2.05 Å
Mg ×2 at 0.0000 0.0000 0.0000; neighbours 6 O at 2.05 Å
Mo ×4 at 0.0000 0.0000 0.2999; neighbours 6 O at 1.90 Å
W ×4 at 0.0000 0.0000 0.1002; neighbours 6 O at 1.91 Å
W ×2 at 0.5000 0.5000 0.0000; neighbours 6 O at 1.91 Å
O ×16 at 0.7251 0.7933 0.3002; neighbours 1 Mo at 1.90 Å, 1 Mg at 2.05 Å, 4 Sr at 2.59–2.99 Å
O ×16 at 0.7231 0.7948 0.1005; neighbours 1 W at 1.91 Å, 1 Mg at 2.05 Å, 4 Sr at 2.60–3.00 Å
O ×8 at 0.2233 0.2943 0.0000; neighbours 1 W at 1.91 Å, 1 Mg at 2.05 Å, 4 Sr at 2.60–2.99 Å
O ×4 at 0.0000 0.0000 0.2518; neighbours 1 Mo at 1.91 Å, 1 Mg at 2.05 Å, 4 Sr at 2.77 Å
O ×4 at 0.5000 0.5000 0.1520; neighbours 1 Mo at 1.90 Å, 1 Mg at 2.06 Å, 4 Sr at 2.77 Å
O ×4 at 0.0000 0.0000 0.0519; neighbours 1 W at 1.92 Å, 1 Mg at 2.06 Å, 4 Sr at 2.77 Å
O ×4 at 0.0000 0.0000 0.4517; neighbours 1 W at 1.91 Å, 1 Mg at 2.06 Å, 4 Sr at 2.77 Å
O ×4 at 0.5000 0.5000 0.3516; neighbours 1 W at 1.91 Å, 1 Mg at 2.05 Å, 4 Sr at 2.77 Å
Volume 608.0 Å³ per formula unit, formation energy -3454 kcal/mol